## Crystal structures (computed, from a machine-learned potential, ±1.2 kcal/mol per atom)

Mg6YHf
Space group Cmmm (No. 65), 16 atoms in the conventional cell
Cell: a = 8.046 Å, b = 9.590 Å, c = 4.789 Å
Y ×2 at 0.0000 0.0000 0.5000; neighbours 12 Mg at 3.13–3.43 Å, 2 Hf at 4.02 Å
Hf ×2 at 0.5000 0.0000 0.5000; neighbours 12 Mg at 3.08–3.35 Å, 2 Y at 4.02 Å
Mg ×4 at 0.2500 0.2500 0.5000; neighbours 8 Mg at 3.13–3.39 Å, 2 Hf at 3.13 Å, 2 Y at 3.13 Å
Mg ×4 at 0.2598 0.0000 0.0000; neighbours 8 Mg at 3.03–3.39 Å, 2 Hf at 3.08 Å, 2 Y at 3.18 Å
Mg ×4 at 0.0000 0.7436 0.0000; neighbours 8 Mg at 3.03–3.23 Å, 2 Hf at 3.35 Å, 2 Y at 3.43 Å
Volume 184.8 Å³ per formula unit, formation energy 4 kcal/mol

---

LiNiP2O7
Space group P-1 (No. 2), 22 atoms in the conventional cell
Cell: a = 4.834 Å, b = 5.959 Å, c = 8.427 Å, α = 72.81 °, β = 88.67 °, γ = 87.98 °
Li ×2 at 0.7859 0.1832 0.4814; neighbours 5 O at 2.06–2.22 Å
Ni ×2 at 0.7523 0.5611 0.7359; neighbours 6 O at 1.84–2.35 Å
P ×2 at 0.7745 0.2128 0.1342; neighbours 4 O at 1.47–1.61 Å
P ×2 at 0.7186 0.7400 0.3317; neighbours 4 O at 1.51–1.59 Å
O ×2 at 0.9281 0.7864 0.8036; neighbours 1 P at 1.54 Å, 1 Ni at 1.85 Å
O ×2 at 0.9077 0.5366 0.3254; neighbours 1 P at 1.51 Å, 1 Ni at 1.84 Å, 1 Li at 2.22 Å
O ×2 at 0.7904 0.8369 0.4724; neighbours 1 P at 1.52 Å, 2 Li at 2.09 Å, 1 Ni at 2.35 Å
O ×2 at 0.7183 0.3379 0.9592; neighbours 1 P at 1.47 Å, 1 Ni at 1.96 Å
O ×2 at 0.7476 0.9369 0.1584; neighbours 2 P at 1.59–1.61 Å
O ×2 at 0.5833 0.3370 0.6484; neighbours 1 P at 1.54 Å, 1 Ni at 1.92 Å, 1 Li at 2.10 Å
O ×2 at 0.5719 0.2646 0.2621; neighbours 1 P at 1.53 Å, 1 Ni at 1.85 Å, 1 Li at 2.06 Å
Volume 115.9 Å³ per formula unit, formation energy -542 kcal/mol

---

ErZr6P9O36
Space group P-3c1 (No. 165), 104 atoms in the conventional cell
Cell: a = 8.838 Å, c = 22.369 Å
Er ×2 at 0.0000 0.0000 0.5000; neighbours 6 O at 2.29 Å
Zr ×4 at 0.3333 0.6667 0.5320; neighbours 6 O at 2.04–2.09 Å
Zr ×4 at 0.0000 0.0000 0.6485; neighbours 6 O at 1.98–2.21 Å
Zr ×4 at 0.3333 0.6667 0.8121; neighbours 6 O at 2.04–2.08 Å
P ×12 at 0.3741 0.3197 0.5783; neighbours 4 O at 1.51–1.57 Å
P ×6 at 0.2923 0.0000 0.7500; neighbours 4 O at 1.50–1.54 Å
O ×12 at 0.4614 0.3055 0.5218; neighbours 1 P at 1.52 Å, 1 Zr at 2.09 Å
O ×12 at 0.3616 0.4849 0.5796; neighbours 1 P at 1.52 Å, 1 Zr at 2.04 Å
O ×12 at 0.1829 0.1593 0.5767; neighbours 1 P at 1.57 Å, 1 Zr at 2.21 Å, 1 Er at 2.29 Å
O ×12 at 0.0285 0.2034 0.6951; neighbours 1 P at 1.54 Å, 1 Zr at 1.98 Å
O ×12 at 0.4642 0.3083 0.6341; neighbours 1 P at 1.51 Å, 1 Zr at 2.08 Å
O ×12 at 0.4689 0.1598 0.7413; neighbours 1 P at 1.50 Å, 1 Zr at 2.04 Å
Volume 756.7 Å³ per formula unit, formation energy -3716 kcal/mol

---

NiO2
Space group Cmcm (No. 63), 24 atoms in the conventional cell
Cell: a = 2.764 Å, b = 9.041 Å, c = 9.079 Å
Ni ×8 at 0.5000 0.3642 0.5718; neighbours 6 O at 1.81–1.96 Å
O ×8 at 0.0000 0.2340 0.8880; neighbours 3 Ni at 1.85–1.89 Å
O ×4 at 0.5000 0.4550 0.7500; neighbours 2 Ni at 1.81 Å
O ×4 at 0.0000 0.5000 0.5000; neighbours 4 Ni at 1.96 Å
Volume 28.4 Å³ per formula unit, formation energy -37 kcal/mol